# Median bond lengths in relaxed crystals (computed)

bond       neighbours  average length, median (Å)  average length, middle 80% (Å)  crystals  example
Ta(III)–F  6           2.07                        1.90–2.10                       22        KNa2TaF6
W(III)–F   6           2.05                        2.05–2.06                       10        CaWF5
Ir(III)–F  6           2.00                        1.99–2.01                       24        RbK2IrF6
Au(III)–F  6           2.09                        2.08–2.10                       21        Na2LiAuF6


bond	neighbours	average length, median (Å)	average length, middle 80% (Å)	crystals	example
Hf–Cl	6	2.45	2.44–2.46	15	HfSe2Cl12
Ta–Cl	6	2.41	2.35–2.47	32	TaP4S10Cl5
W–Cl	6	2.33	2.28–2.38	23	W2Se17Cl12
Re–Cl	6	2.35	2.27–2.37	23	ReTe8Cl6
Os–Cl	6	2.33	2.27–2.34	9	OsSe2Cl12
Ir–Cl	6	2.34	2.27–2.36	13	Ru2IrN10Cl10
Pt–Cl	6	2.32	2.29–2.35	19	PtCl3
Au–Cl	6	2.68	2.45–2.70	69	Cs2GaAuCl6
Hg–Cl	6	2.75	2.65–2.84	31	Cs2HgGaCl6


bond   neighbours  average length, median (Å)  average length, middle 80% (Å)  crystals  example
Pt–Br  4           2.44                        2.42–2.76                       5         Pt2MoBr
Au–Br  4           2.44                        2.42–2.70                       19        NaAuH4Br4O2
Hg–Br  4           2.61                        2.60–2.67                       12        Cs2HgBr4


bond  neighbours  average length, median (Å)  average length, middle 80% (Å)  crystals  example
Pt–I  4           2.60                        2.57–2.70                       6         K2PtI4O2
Au–I  4           2.64                        2.62–2.68                       12        KAuI3
Hg–I  4           2.79                        2.77–2.83                       27        HgH24C8N2I4